# Relaxed crystal structures (computed, machine-learned potential, ±1.2 kcal/mol per atom)

AgBaCuYO5
Space group P4mm (No. 99), 9 atoms in the conventional cell
Cell: a = 3.938 Å, c = 7.691 Å
Ba ×1; neighbours 12 O at 2.78–3.28 Å
Y ×1; neighbours 8 O at 2.38–2.44 Å
Cu ×1; neighbours 5 O at 1.98 Å
Ag ×1; neighbours 5 O at 2.00–2.29 Å
O ×2; neighbours 2 Ag at 2.00 Å, 2 Y at 2.44 Å, 2 Ba at 3.28 Å
O ×2; neighbours 2 Cu at 1.99 Å, 2 Y at 2.38 Å, 2 Ba at 3.03 Å
O ×1; neighbours 1 Cu at 1.98 Å, 1 Ag at 2.29 Å, 4 Ba at 2.78 Å
Volume 119.3 Å³ per formula unit, formation energy -395 kcal/mol

---

BaMgCo4O8
Space group P-31m (No. 162), 14 atoms in the conventional cell
Cell: a = 5.248 Å, c = 7.160 Å
Ba ×1; neighbours 12 O at 2.84–3.03 Å
Mg ×1; neighbours 6 O at 2.10 Å
Co ×4; neighbours 4 O at 1.83–1.85 Å
O ×6; neighbours 2 Co at 1.85 Å, 1 Mg at 2.10 Å, 1 Ba at 2.84 Å
O ×2; neighbours 2 Co at 1.83 Å, 3 Ba at 3.03 Å
Volume 170.8 Å³ per formula unit, formation energy -547 kcal/mol
Same arrangement of atoms: BaCaCu4O8, BaZnMn4O8, BaCaFe4O8, BaCaTi4O8

---

Na2ZnS2O12
Space group P1 (No. 1), 34 atoms in the conventional cell
Cell: a = 4.233 Å, b = 8.265 Å, c = 14.613 Å, α = 89.89 °, β = 89.63 °, γ = 89.99 °
Na ×1; neighbours 6 O at 2.22–3.04 Å
Na ×1; neighbours 6 O at 2.22–3.04 Å
Na ×1; neighbours 6 O at 2.22–3.04 Å
Na ×1; neighbours 6 O at 2.22–3.04 Å
Zn ×1; neighbours 4 O at 1.98–2.02 Å
Zn ×1; neighbours 4 O at 1.98–2.02 Å
S ×1; neighbours 4 O at 1.45–1.50 Å
S ×1; neighbours 4 O at 1.45–1.50 Å
S ×1; neighbours 4 O at 1.45–1.50 Å
S ×1; neighbours 4 O at 1.45–1.50 Å
O ×1; neighbours 1 S at 1.45 Å, 2 Na at 2.45–3.04 Å
O ×1; neighbours 1 S at 1.45 Å, 2 Na at 2.45–3.04 Å
O ×1; neighbours 1 S at 1.45 Å, 2 Na at 2.45–3.04 Å
O ×1; neighbours 1 S at 1.45 Å, 2 Na at 2.45–3.04 Å
O ×1; neighbours 1 S at 1.46 Å, 2 Na at 2.22–2.30 Å
O ×1; neighbours 1 S at 1.46 Å, 2 Na at 2.22–2.30 Å
O ×1; neighbours 1 S at 1.46 Å, 2 Na at 2.22–2.30 Å
O ×1; neighbours 1 S at 1.46 Å, 2 Na at 2.22–2.30 Å
O ×1; neighbours 1 S at 1.49 Å, 1 Zn at 1.98 Å
O ×1; neighbours 1 S at 1.49 Å, 1 Zn at 1.98 Å
O ×1; neighbours 1 S at 1.49 Å, 1 Zn at 1.98 Å
O ×1; neighbours 1 S at 1.49 Å, 1 Zn at 1.98 Å
O ×1; neighbours 1 S at 1.50 Å, 1 Zn at 2.02 Å, 1 Na at 2.57 Å
O ×1; neighbours 1 S at 1.50 Å, 1 Zn at 2.02 Å, 1 Na at 2.57 Å
O ×1; neighbours 1 S at 1.50 Å, 1 Zn at 2.02 Å, 1 Na at 2.57 Å
O ×1; neighbours 1 S at 1.50 Å, 1 Zn at 2.02 Å, 1 Na at 2.57 Å
O ×1; neighbours 1 O at 1.20 Å, 1 Na at 2.54 Å
O ×1; neighbours 1 O at 1.20 Å, 1 Na at 2.55 Å
O ×1; neighbours 1 O at 1.20 Å, 1 Na at 2.55 Å
O ×1; neighbours 1 O at 1.20 Å, 1 Na at 2.55 Å
O ×1; neighbours 1 O at 1.20 Å
O ×1; neighbours 1 O at 1.20 Å
O ×1; neighbours 1 O at 1.20 Å
O ×1; neighbours 1 O at 1.20 Å
Volume 255.6 Å³ per formula unit, formation energy -535 kcal/mol

---

BaCd2P2
Space group P-3m1 (No. 164), 5 atoms in the conventional cell
Cell: a = 4.385 Å, c = 7.512 Å
Ba ×1; neighbours 6 P at 3.22 Å, 6 Cd at 3.76 Å, 6 Ba at 4.38 Å
Cd ×2; neighbours 4 P at 2.65–2.74 Å, 3 Cd at 3.20 Å, 3 Ba at 3.76 Å
P ×2; neighbours 4 Cd at 2.65–2.74 Å, 3 Ba at 3.22 Å
Volume 125.1 Å³ per formula unit, formation energy -83 kcal/mol
Same arrangement of atoms: YbZn2P2, Li2PrP2, Mg2SmBi2, SrCd2As2

---

Zn2CoWO6
Space group P2_1/c (No. 14), 20 atoms in the conventional cell
Cell: a = 5.164 Å, b = 5.193 Å, c = 9.159 Å, β = 123.17 °
Zn ×4; neighbours 4 O at 1.99–2.05 Å
Co ×2; neighbours 6 O at 2.00–2.15 Å
W ×2; neighbours 6 O at 1.89–1.97 Å
O ×4; neighbours 1 W at 1.89 Å, 1 Zn at 1.99 Å, 1 Co at 2.14 Å
O ×4; neighbours 1 W at 1.90 Å, 1 Co at 2.00 Å, 1 Zn at 2.03 Å
O ×4; neighbours 1 W at 1.97 Å, 2 Zn at 2.02–2.05 Å, 1 Co at 2.15 Å
Volume 102.8 Å³ per formula unit, formation energy -421 kcal/mol

---

BiF3
Space group Pnma (No. 62), 16 atoms in the conventional cell
Cell: a = 6.573 Å, b = 6.941 Å, c = 4.787 Å
Bi ×4; neighbours 8 F at 2.16–2.57 Å
F ×8; neighbours 3 Bi at 2.32–2.57 Å
F ×4; neighbours 2 Bi at 2.16–2.39 Å
Volume 54.6 Å³ per formula unit, formation energy -219 kcal/mol